# Relaxed crystal structures (calculated, from a machine-learned potential, ±0.7 kcal/mol per atom)

LiBiB2O5
Space group P2_1 (No. 4), 18 atoms in the conventional cell
Cell: a = 5.246 Å, b = 4.337 Å, c = 7.527 Å, β = 96.10 °
Li ×2 at 0.6690 0.8317 0.6096; neighbours 5 O at 1.82–2.45 Å
Bi ×2 at 0.6047 0.8794 0.2093; neighbours 6 O at 2.18–2.72 Å
B ×2 at 0.8868 0.2946 0.4345; neighbours 4 O at 1.42–1.54 Å
B ×2 at 0.9390 0.8309 0.9113; neighbours 4 O at 1.44–1.51 Å
O ×2 at 0.6441 0.1667 0.4612; neighbours 1 B at 1.42 Å, 2 Li at 1.82 Å, 1 Bi at 2.26 Å
O ×2 at 0.6571 0.7792 0.8641; neighbours 1 B at 1.50 Å, 1 Li at 1.94 Å, 2 Bi at 2.24–2.68 Å
O ×2 at 0.9045 0.2284 0.2346; neighbours 2 B at 1.51–1.54 Å, 1 Bi at 2.18 Å, 1 Li at 2.45 Å
O ×2 at 0.9009 0.6280 0.4634; neighbours 2 B at 1.46 Å, 1 Li at 1.94 Å, 1 Bi at 2.57 Å
O ×2 at 0.9698 0.1674 0.9273; neighbours 2 B at 1.44–1.47 Å, 1 Bi at 2.72 Å
Volume 85.1 Å³ per formula unit, formation energy -456 kcal/mol

---

Li6BiB3O9
Space group P2_1/c (No. 14), 76 atoms in the conventional cell
Cell: a = 7.257 Å, b = 16.625 Å, c = 6.615 Å, β = 105.47 °
Li ×4 at 0.4296 0.9980 0.8216; neighbours 4 O at 1.86–1.93 Å
Li ×4 at 0.3605 0.5517 0.9226; neighbours 4 O at 1.88–2.10 Å
Li ×4 at 0.1886 0.4651 0.5582; neighbours 5 O at 1.90–2.33 Å
Li ×4 at 0.2218 0.7084 0.8590; neighbours 4 O at 1.95–2.12 Å
Li ×4 at 0.0552 0.2956 0.5535; neighbours 5 O at 2.00–2.22 Å
Li ×4 at 0.0462 0.9713 0.6704; neighbours 4 O at 1.87–2.05 Å
Bi ×4 at 0.4142 0.1845 0.8512; neighbours 8 O at 2.36–2.79 Å
B ×4 at 0.4125 0.3686 0.8440; neighbours 3 O at 1.36–1.39 Å
B ×4 at 0.2144 0.8813 0.9928; neighbours 3 O at 1.35–1.39 Å
B ×4 at 0.0519 0.1124 0.6856; neighbours 3 O at 1.36–1.40 Å
O ×4 at 0.4938 0.6649 0.9629; neighbours 1 B at 1.39 Å, 2 Li at 2.04–2.10 Å, 2 Bi at 2.37–2.79 Å
O ×4 at 0.3818 0.5737 0.5285; neighbours 1 B at 1.39 Å, 3 Li at 1.92–2.33 Å, 1 Bi at 2.36 Å
O ×4 at 0.4094 0.4497 0.8201; neighbours 1 B at 1.36 Å, 4 Li at 1.86–2.04 Å
O ×4 at 0.3332 0.3181 0.6776; neighbours 1 B at 1.38 Å, 1 Li at 2.00 Å, 2 Bi at 2.38–2.50 Å
O ×4 at 0.2354 0.6994 0.5442; neighbours 1 B at 1.38 Å, 3 Li at 1.95–2.12 Å, 1 Bi at 2.46 Å
O ×4 at 0.2197 0.0686 0.7710; neighbours 1 B at 1.40 Å, 3 Li at 1.88–2.05 Å, 1 Bi at 2.36 Å
O ×4 at 0.0614 0.1939 0.7205; neighbours 1 B at 1.37 Å, 3 Li at 2.00–2.22 Å, 1 Bi at 2.48 Å
O ×4 at 0.1062 0.5719 0.9248; neighbours 1 B at 1.36 Å, 3 Li at 1.88–2.01 Å
O ×4 at 0.9591 0.4160 0.5841; neighbours 1 B at 1.35 Å, 4 Li at 1.87–2.32 Å
Volume 192.3 Å³ per formula unit, formation energy -1036 kcal/mol

---

Li3Bi2B3O9
Space group P2_1/c (No. 14), 68 atoms in the conventional cell
Cell: a = 6.084 Å, b = 13.359 Å, c = 10.182 Å, β = 117.67 °
Li ×4 at 0.5840 0.6526 0.5088; neighbours 5 O at 1.92–2.44 Å
Li ×4 at 0.4682 0.7248 0.7276; neighbours 4 O at 1.93–2.01 Å
Li ×4 at 0.0691 0.6062 0.6820; neighbours 4 O at 1.91–2.15 Å
Bi ×4 at 0.3611 0.9893 0.6477; neighbours 7 O at 2.16–2.92 Å
Bi ×4 at 0.0141 0.3352 0.6921; neighbours 8 O at 2.23–2.90 Å
B ×4 at 0.0989 0.1927 0.4783; neighbours 3 O at 1.36–1.40 Å
B ×4 at 0.2894 0.5184 0.5383; neighbours 3 O at 1.36–1.40 Å
B ×4 at 0.6282 0.1607 0.5488; neighbours 3 O at 1.37 Å
O ×4 at 0.3268 0.6139 0.5928; neighbours 1 B at 1.37 Å, 3 Li at 1.93–2.17 Å, 1 Bi at 2.75 Å
O ×4 at 0.3739 0.4368 0.6356; neighbours 1 B at 1.40 Å, 1 Li at 2.00 Å, 2 Bi at 2.16–2.85 Å
O ×4 at 0.1818 0.1933 0.6270; neighbours 1 B at 1.36 Å, 1 Li at 1.99 Å, 2 Bi at 2.39–2.91 Å
O ×4 at 0.6754 0.0694 0.6183; neighbours 1 B at 1.37 Å, 1 Li at 1.96 Å, 2 Bi at 2.33–2.73 Å
O ×4 at 0.4589 0.8393 0.6031; neighbours 1 B at 1.38 Å, 1 Li at 1.97 Å, 2 Bi at 2.20–2.90 Å
O ×4 at 0.8839 0.7291 0.6043; neighbours 1 B at 1.37 Å, 2 Li at 1.92–1.94 Å, 1 Bi at 2.34 Å
O ×4 at 0.9980 0.8950 0.6038; neighbours 1 B at 1.40 Å, 3 Bi at 2.26–2.92 Å
O ×4 at 0.6642 0.2489 0.6274; neighbours 1 B at 1.38 Å, 2 Li at 2.00 Å, 1 Bi at 2.23 Å
O ×4 at 0.8283 0.5013 0.6099; neighbours 1 B at 1.36 Å, 2 Li at 1.91–2.44 Å, 1 Bi at 2.45 Å
Volume 183.2 Å³ per formula unit, formation energy -854 kcal/mol

---

LiBiB2O5
Space group P2_1/c (No. 14), 36 atoms in the conventional cell
Cell: a = 6.700 Å, b = 10.798 Å, c = 7.112 Å, β = 109.56 °
Li ×4 at 0.3003 0.5066 0.3820; neighbours 4 O at 1.95–2.07 Å
Bi ×4 at 0.2557 0.1740 0.2350; neighbours 6 O at 2.13–2.76 Å
B ×4 at 0.4343 0.9140 0.3217; neighbours 3 O at 1.36–1.39 Å
B ×4 at 0.0462 0.9203 0.2317; neighbours 3 O at 1.36–1.38 Å
O ×4 at 0.3819 0.3682 0.0496; neighbours 1 B at 1.36 Å, 2 Bi at 2.16–2.76 Å
O ×4 at 0.4359 0.9978 0.1773; neighbours 1 B at 1.37 Å, 2 Li at 1.95–1.99 Å, 1 Bi at 2.36 Å
O ×4 at 0.2430 0.8700 0.3304; neighbours 2 B at 1.38 Å
O ×4 at 0.1243 0.3455 0.3523; neighbours 1 B at 1.36 Å, 1 Li at 2.07 Å, 2 Bi at 2.32–2.57 Å
O ×4 at 0.0071 0.0462 0.2145; neighbours 1 B at 1.38 Å, 1 Li at 1.99 Å, 1 Bi at 2.13 Å
Volume 121.2 Å³ per formula unit, formation energy -455 kcal/mol